Relaxed crystal structures (calculated, ±0.05 eV per atom)

### Hf2VRh
Space group P4/mmm (No. 123), 4 atoms in the conventional cell
Cell: a = 4.592 Å, c = 3.271 Å
Hf ×2 at 0.0000 0.5000 0.0000; neighbours 4 Rh at 2.82 Å, 4 V at 2.82 Å, 6 Hf at 3.25–3.27 Å
V ×1 at 0.0000 0.0000 0.5000; neighbours 8 Hf at 2.82 Å, 4 Rh at 3.25 Å, 2 V at 3.27 Å
Rh ×1 at 0.5000 0.5000 0.5000; neighbours 8 Hf at 2.82 Å, 4 V at 3.25 Å, 2 Rh at 3.27 Å
Volume 69.0 Å³ per formula unit, formation energy -1.62 eV per formula unit
Same arrangement of atoms: Ti2MoTc, TiNb2W, Ta2MnTc, CrW2Re

### CuNd2TiO6
Space group P2_1/c (No. 14), 20 atoms in the conventional cell
Cell: a = 5.443 Å, b = 5.776 Å, c = 9.255 Å, β = 125.87 °
Nd ×4 at 0.7631 0.9337 0.7501; neighbours 9 O at 2.33–3.21 Å
Ti ×2 at 0.5000 0.5000 0.5000; neighbours 6 O at 1.92–1.98 Å
Cu ×2 at 0.0000 0.5000 0.0000; neighbours 6 O at 1.94–2.21 Å
O ×4 at 0.6587 0.5305 0.7518; neighbours 1 Cu at 1.94 Å, 1 Ti at 1.96 Å, 3 Nd at 2.35–3.21 Å
O ×4 at 0.1610 0.1773 0.9527; neighbours 1 Ti at 1.92 Å, 1 Cu at 2.21 Å, 3 Nd at 2.33–2.61 Å
O ×4 at 0.2697 0.7898 0.4511; neighbours 1 Ti at 1.98 Å, 1 Cu at 2.15 Å, 3 Nd at 2.38–2.62 Å
Volume 117.9 Å³ per formula unit, formation energy -31.04 eV per formula unit